## Lowest-energy products of mixtures of solids, 0 K (computed, machine-learned potential)

InI3 + GeI4: no products of lower energy found

RuO2 + Sb2O5: no products of lower energy found


CdBr2 + 2 Li -> Cd + 2 LiBr   -92 ± 2 kcal/mol
3 TmI3 + Hf -> HfI3 + 3 TmI2   -17 ± 6 kcal/mol
NdCl3 + Lu: no products of lower energy found
27 ZrSe2 + 36 Ga -> 21 GaSe + 5 ZrGa3 + 11 Zr2Se3   -102 ± 40 kcal/mol
PBr5 + RhBr3: no products of lower energy found
Sr3N2 + U -> Sr + Sr2N + UN   -45 ± 12 kcal/mol
SiS2 + WS2: no products of lower energy found
BiBr3 + NaBr: no products of lower energy found
3 PbBr2 + 2 Tb -> 3 Pb + 2 TbBr3   -184 ± 5 kcal/mol
LiF + ErF3: no products of lower energy found


MgCl2 + HCl: no products of lower energy found

2 PuS2 + Pb -> PbS + Pu2S3
Formation energies (kJ/mol): PuS2 -522; Pb 0; PbS -96; Pu2S3 -1049.
ΔE = 1×(-96) + 1×(-1049) − 2×(-522) − 1×(0) = -101 ± 60 kJ/mol


WTe2 + Sc2Te3: no products of lower energy found

3 FeF3 + Bi → BiF3 + 3 FeF2
Formation energies (kcal/mol): FeF3 -238.2; Bi 0.0; BiF3 -218.5; FeF2 -170.7.
ΔE = 1×(-218.5) + 3×(-170.7) − 3×(-238.2) − 1×(0.0) ≈ -16 ± 6 kcal/mol

EuF2 + Sm: no products of lower energy found

12 IrCl3 + 13 W → 9 WCl4 + 4 WIr3
Formation energies (kcal/mol): IrCl3 -61.39; W 0.00; WCl4 -111.57; WIr3 -32.50.
ΔE = 9×(-111.57) + 4×(-32.50) − 12×(-61.39) − 13×(0.00) ≈ -397 ± 18 kcal/mol

CdO + HfO2: no products of lower energy found

YbBr3 + NbBr5: no products of lower energy found


SnCl4 + 2 Zn → Sn + 2 ZnCl2   -3.03 ± 0.14 eV
SnBr2 + AcBr3: no products of lower energy found
BaI2 + PtI4: no products of lower energy found
TbF3 + Xe: no products of lower energy found
HoCl3 + TcCl4: no products of lower energy found
3 XeF2 + 2 Au → 3 Xe + 2 AuF3   -2.96 ± 0.2 eV
NH3 + Zn: no products of lower energy found
CuCl2 + CoCl2: no products of lower energy found


ZrF4 + Fe: no products of lower energy found
GdBr3 + Co: no products of lower energy found
PbF2 + CeF4: no products of lower energy found